## Bond lengths by coordination number (computed, machine-learned potential)

| bond | neighbours | average length, median (Å) | average length, middle 80% (Å) | crystals | example |
| --- | --- | --- | --- | --- | --- |
| Co(IV)–N | 4 | 1.82 | 1.78–1.95 | 8 | Ca7CoN6 |